Relaxed crystal structures (calculated, from a machine-learned potential, ±5 kJ/mol per atom)

Yb2ZnIn
Space group Fm-3m (No. 225), 16 atoms in the conventional cell
Cell: a = 7.435 Å
Yb ×8; neighbours 4 In at 3.22 Å, 4 Zn at 3.22 Å, 6 Yb at 3.72 Å
Zn ×4; neighbours 8 Yb at 3.22 Å
In ×4; neighbours 8 Yb at 3.22 Å
Volume 102.7 Å³ per formula unit, formation energy -152 kJ/mol

Tl2UTe2O8
Space group P2_1/c (No. 14), 52 atoms in the conventional cell
Cell: a = 5.462 Å, b = 8.224 Å, c = 21.200 Å, β = 102.57 °
U ×4; neighbours 6 O at 1.84–2.26 Å
Tl ×4; neighbours 5 O at 2.65–3.06 Å
Tl ×4; neighbours 5 O at 2.40–3.13 Å
Te ×4; neighbours 3 O at 1.84–1.90 Å
Te ×4; neighbours 3 O at 1.85–1.89 Å
O ×4; neighbours 1 U at 1.84 Å, 2 Tl at 2.65–2.90 Å
O ×4; neighbours 1 Te at 1.88 Å, 1 U at 2.23 Å
O ×4; neighbours 1 Te at 1.90 Å, 1 U at 2.19 Å, 2 Tl at 2.95–3.06 Å
O ×4; neighbours 1 Te at 1.85 Å, 2 Tl at 2.70–2.80 Å
O ×4; neighbours 1 Te at 1.87 Å, 1 U at 2.25 Å, 1 Tl at 2.89 Å
O ×4; neighbours 1 U at 1.84 Å, 1 Tl at 3.13 Å
O ×4; neighbours 1 Te at 1.89 Å, 1 U at 2.26 Å
O ×4; neighbours 1 Te at 1.84 Å, 2 Tl at 2.40–2.81 Å
Volume 232.3 Å³ per formula unit, formation energy -2188 kJ/mol

Cr7TiO12
Space group P1 (No. 1), 20 atoms in the conventional cell
Cell: a = 4.970 Å, b = 5.367 Å, c = 7.316 Å, α = 84.03 °, β = 89.97 °, γ = 89.98 °
Ti ×1; neighbours 6 O at 1.96–2.07 Å, 1 Cr at 2.71 Å
Cr ×1; neighbours 6 O at 1.97–2.01 Å
Cr ×1; neighbours 6 O at 1.96–2.03 Å
Cr ×1; neighbours 6 O at 1.96–2.01 Å
Cr ×1; neighbours 6 O at 1.97–2.02 Å
Cr ×1; neighbours 6 O at 1.96–2.03 Å
Cr ×1; neighbours 6 O at 1.96–2.02 Å, 1 Ti at 2.71 Å
Cr ×1; neighbours 6 O at 1.96–2.01 Å
O ×1; neighbours 4 Cr at 1.97–2.01 Å
O ×1; neighbours 1 Ti at 1.96 Å, 3 Cr at 1.97–2.03 Å
O ×1; neighbours 4 Cr at 1.96–2.02 Å
O ×1; neighbours 4 Cr at 1.97–2.02 Å
O ×1; neighbours 3 Cr at 1.96–2.01 Å, 1 Ti at 2.07 Å
O ×1; neighbours 4 Cr at 1.96–2.02 Å
O ×1; neighbours 4 Cr at 1.96–2.01 Å
O ×1; neighbours 1 Ti at 1.97 Å, 3 Cr at 1.97–2.03 Å
O ×1; neighbours 4 Cr at 1.97–2.01 Å
O ×1; neighbours 3 Cr at 1.96–2.02 Å, 1 Ti at 2.07 Å
O ×1; neighbours 3 Cr at 1.96–2.01 Å, 1 Ti at 2.07 Å
O ×1; neighbours 1 Ti at 1.96 Å, 3 Cr at 1.97–2.02 Å
Volume 194.1 Å³ per formula unit, formation energy -4705 kJ/mol

Mg2IrAu
Space group Fm-3m (No. 225), 16 atoms in the conventional cell
Cell: a = 6.290 Å
Mg ×8; neighbours 4 Ir at 2.72 Å, 4 Au at 2.72 Å, 6 Mg at 3.14 Å
Ir ×4; neighbours 8 Mg at 2.72 Å, 6 Au at 3.14 Å
Au ×4; neighbours 8 Mg at 2.72 Å, 6 Ir at 3.14 Å
Volume 62.2 Å³ per formula unit, formation energy -140 kJ/mol

CeY3
Space group Pm-3m (No. 221), 4 atoms in the conventional cell
Cell: a = 5.077 Å
Ce ×1; neighbours 12 Y at 3.59 Å, 6 Ce at 5.08 Å
Y ×3; neighbours 8 Y at 3.59 Å, 4 Ce at 3.59 Å
Volume 130.8 Å³ per formula unit, formation energy 16 kJ/mol

Li4CoO3F
Space group Cmc2_1 (No. 36), 36 atoms in the conventional cell
Cell: a = 7.739 Å, b = 7.183 Å, c = 6.539 Å
Li ×8; neighbours 1 F at 1.89 Å, 3 O at 1.93–1.95 Å
Li ×8; neighbours 1 F at 1.90 Å, 3 O at 1.96–2.00 Å
Co ×4; neighbours 3 O at 1.78 Å
O ×4; neighbours 1 Co at 1.78 Å, 4 Li at 1.93–1.96 Å
O ×8; neighbours 1 Co at 1.78 Å, 4 Li at 1.93–2.00 Å
F ×4; neighbours 4 Li at 1.89 Å
Volume 90.9 Å³ per formula unit, formation energy -1777 kJ/mol

Relaxed crystal structure (±0.03 eV per atom)

### SnBr2
Space group P4_2/mnm (No. 136), 6 atoms in the conventional cell
Cell: a = 6.966 Å, c = 4.375 Å
Sn ×2 at 0.5000 0.5000 0.0000; neighbours 6 Br at 2.94–2.96 Å
Br ×4 at 0.7980 0.7980 0.0000; neighbours 3 Sn at 2.94–2.96 Å
Volume 106.1 Å³ per formula unit, formation energy -2.32 eV per formula unit
Same arrangement of atoms: HoCl2, SrI2, CaCl2, SrBr2